Crystal structure (computed, ±3 kJ/mol per atom)

CoV3O8
Space group P2_1 (No. 4), 48 atoms in the conventional cell
Cell: a = 8.143 Å, b = 8.304 Å, c = 8.146 Å, β = 90.50 °
V ×2; neighbours 6 O at 1.65–2.16 Å, 1 V at 2.83 Å
V ×2; neighbours 6 O at 1.70–2.02 Å, 2 V at 2.83 Å
V ×2; neighbours 6 O at 1.64–2.15 Å
V ×2; neighbours 6 O at 1.65–2.13 Å, 1 V at 2.79 Å
V ×2; neighbours 6 O at 1.67–2.18 Å, 1 V at 2.79 Å
V ×2; neighbours 6 O at 1.67–2.15 Å, 1 V at 2.83 Å
Co ×2; neighbours 4 O at 1.91–1.94 Å
Co ×2; neighbours 4 O at 1.91–1.95 Å
O ×2; neighbours 2 V at 1.65–2.15 Å
O ×2; neighbours 2 V at 1.64–2.18 Å
O ×2; neighbours 3 V at 1.90–2.00 Å
O ×2; neighbours 2 V at 1.70–1.98 Å
O ×2; neighbours 2 V at 1.76–2.02 Å, 1 Co at 1.92 Å
O ×2; neighbours 1 Co at 1.91 Å, 3 V at 2.02–2.16 Å
O ×2; neighbours 2 V at 1.78–1.96 Å, 1 Co at 1.94 Å
O ×2; neighbours 2 V at 1.83–1.90 Å, 1 Co at 1.93 Å
O ×2; neighbours 2 V at 1.65–2.15 Å
O ×2; neighbours 2 V at 1.67–2.02 Å
O ×2; neighbours 3 V at 1.87–2.00 Å
O ×2; neighbours 2 V at 1.67–2.03 Å
O ×2; neighbours 2 V at 1.81–1.92 Å, 1 Co at 1.94 Å
O ×2; neighbours 1 Co at 1.91 Å, 3 V at 2.06–2.13 Å
O ×2; neighbours 2 V at 1.76–2.00 Å, 1 Co at 1.95 Å
O ×2; neighbours 2 V at 1.79–1.97 Å, 1 Co at 1.93 Å
Volume 137.7 Å³ per formula unit, formation energy -2472 kJ/mol

CoVO3 polymorphs (±0.8 kcal/mol)

1) P-1, 49.6 Å³ per formula unit, energy above the lowest 0.0 kcal/mol
   V: 6 O at 1.77–2.13 Å, 1 V at 2.85 Å
   Co: 6 O at 1.98–2.22 Å
   O: 2 V at 1.77–2.13 Å, 2 Co at 1.98–2.22 Å
2) P1, 49.4 Å³ per formula unit, energy above the lowest 0.8 kcal/mol
   V: 6 O at 1.76–2.12 Å, 1 V at 2.86 Å
   Co: 6 O at 1.98–2.21 Å
   O: 2 V at 1.76–2.12 Å, 2 Co at 1.98–2.21 Å
3) Cm, 61.8 Å³ per formula unit, energy above the lowest 18.8 kcal/mol
   V: 5 O at 1.63–1.96 Å
   Co: 4 O at 2.01 Å
   O: 1 to 2 V at 1.63–1.96 Å, 0 to 2 Co at 2.01 Å
4) R-3, 45.5 Å³ per formula unit, energy above the lowest 10.3 kcal/mol
   V: 6 O at 1.93–2.04 Å, 1 Co at 2.58 Å, 3 V at 2.84 Å
   Co: 6 O at 1.91–1.93 Å, 1 V at 2.58 Å
   O: 2 Co at 1.91–1.93 Å, 2 V at 1.93–2.04 Å